Crystal structures (computed, machine-learned potential, ±5 kJ/mol per atom)

Li2CuW2O8
Space group P-1 (No. 2), 13 atoms in the conventional cell
Cell: a = 4.948 Å, b = 5.463 Å, c = 5.851 Å, α = 70.91 °, β = 85.90 °, γ = 66.17 °
Li ×2; neighbours 5 O at 1.98–2.19 Å
Cu ×1; neighbours 6 O at 1.92–2.42 Å
W ×2; neighbours 6 O at 1.77–2.29 Å
O ×2; neighbours 1 W at 1.84 Å, 1 Cu at 1.92 Å, 2 Li at 1.98–2.19 Å
O ×2; neighbours 2 W at 1.96–2.02 Å, 1 Li at 2.05 Å, 1 Cu at 2.42 Å
O ×2; neighbours 2 W at 1.81–2.29 Å, 1 Li at 2.01 Å
O ×2; neighbours 1 W at 1.77 Å, 1 Cu at 1.99 Å, 1 Li at 2.00 Å
Volume 136.4 Å³ per formula unit, formation energy −2654 kJ/mol

Li2CuZrO4
Space group I-4m2 (No. 119), 16 atoms in the conventional cell
Cell: a = 4.122 Å, c = 9.176 Å
Li ×2; neighbours 6 O at 2.07–2.26 Å
Li ×2; neighbours 6 O at 2.06–2.47 Å
Zr ×2; neighbours 6 O at 2.06–2.12 Å
Cu ×2; neighbours 6 O at 2.07–2.33 Å
O ×4; neighbours 2 Cu at 2.07 Å, 3 Li at 2.07–2.47 Å, 1 Zr at 2.12 Å
O ×4; neighbours 3 Li at 2.06–2.26 Å, 2 Zr at 2.06 Å, 1 Cu at 2.33 Å
Volume 78.0 Å³ per formula unit, formation energy −1864 kJ/mol

Li2CuP
Space group P6_3/mmc (No. 194), 8 atoms in the conventional cell
Cell: a = 4.028 Å, c = 7.629 Å
Li ×4; neighbours 4 Li at 2.53–2.66 Å, 4 P at 2.55–2.65 Å, 3 Cu at 2.65 Å
Cu ×2; neighbours 3 P at 2.33 Å, 6 Li at 2.65 Å
P ×2; neighbours 3 Cu at 2.33 Å, 8 Li at 2.55–2.65 Å
Volume 53.6 Å³ per formula unit, formation energy −239 kJ/mol

Li5Cu4P6
Space group Immm (No. 71), 30 atoms in the conventional cell
Cell: a = 3.844 Å, b = 8.710 Å, c = 12.562 Å
Li ×2; neighbours 8 P at 2.88 Å, 4 Cu at 3.18 Å
Li ×4; neighbours 6 P at 2.58–2.74 Å, 6 Cu at 2.67–2.87 Å, 2 Li at 3.17 Å
Li ×4; neighbours 6 P at 2.57–2.67 Å, 4 Cu at 2.95 Å, 3 Li at 2.99–3.17 Å
Cu ×8; neighbours 4 P at 2.31–2.45 Å, 6 Li at 2.67–3.18 Å, 2 Cu at 2.74 Å
P ×8; neighbours 1 P at 2.15 Å, 3 Cu at 2.31–2.45 Å, 5 Li at 2.57–2.88 Å
P ×4; neighbours 1 P at 2.16 Å, 2 Cu at 2.31 Å, 6 Li at 2.58–2.67 Å
Volume 210.3 Å³ per formula unit, formation energy −685 kJ/mol

LiCu2P2
Space group I4/mmm (No. 139), 10 atoms in the conventional cell
Cell: a = 3.861 Å, c = 9.518 Å
Li ×2; neighbours 8 P at 2.93 Å, 8 Cu at 3.06 Å
Cu ×4; neighbours 4 P at 2.34 Å, 4 Cu at 2.73 Å, 4 Li at 3.06 Å
P ×4; neighbours 1 P at 2.13 Å, 4 Cu at 2.34 Å, 4 Li at 2.93 Å
Volume 70.9 Å³ per formula unit, formation energy −165 kJ/mol

LiSmCu2P2
Space group P-3m1 (No. 164), 6 atoms in the conventional cell
Cell: a = 3.999 Å, c = 6.608 Å
Li ×1; neighbours 6 Cu at 2.54 Å, 6 P at 2.79 Å, 2 Sm at 3.30 Å
Sm ×1; neighbours 6 P at 2.89 Å, 6 Cu at 3.22 Å, 2 Li at 3.30 Å, 6 Sm at 4.00 Å
Cu ×2; neighbours 4 P at 2.36–2.63 Å, 3 Li at 2.54 Å, 3 Cu at 3.14 Å, 3 Sm at 3.22 Å
P ×2; neighbours 4 Cu at 2.36–2.63 Å, 3 Li at 2.79 Å, 3 Sm at 2.89 Å
Volume 91.5 Å³ per formula unit, formation energy −525 kJ/mol

LiTbCu2P2
Space group P-3m1 (No. 164), 6 atoms in the conventional cell
Cell: a = 3.978 Å, c = 6.545 Å
Li ×1; neighbours 6 Cu at 2.54 Å, 6 P at 2.78 Å, 2 Tb at 3.27 Å
Tb ×1; neighbours 6 P at 2.86 Å, 6 Cu at 3.18 Å, 2 Li at 3.27 Å, 6 Tb at 3.98 Å
Cu ×2; neighbours 4 P at 2.35–2.65 Å, 3 Li at 2.54 Å, 3 Cu at 3.15 Å, 3 Tb at 3.18 Å
P ×2; neighbours 4 Cu at 2.35–2.65 Å, 3 Li at 2.78 Å, 3 Tb at 2.86 Å
Volume 89.7 Å³ per formula unit, formation energy −523 kJ/mol

LiYCu2P2
Space group P-3m1 (No. 164), 6 atoms in the conventional cell
Cell: a = 3.972 Å, c = 6.534 Å
Li ×1; neighbours 6 Cu at 2.53 Å, 6 P at 2.78 Å, 2 Y at 3.27 Å
Y ×1; neighbours 6 P at 2.85 Å, 6 Cu at 3.17 Å, 2 Li at 3.27 Å, 6 Y at 3.97 Å
Cu ×2; neighbours 4 P at 2.35–2.65 Å, 3 Li at 2.53 Å, 3 Cu at 3.14 Å, 3 Y at 3.17 Å
P ×2; neighbours 4 Cu at 2.35–2.65 Å, 3 Li at 2.78 Å, 3 Y at 2.85 Å
Volume 89.3 Å³ per formula unit, formation energy −527 kJ/mol